## Crystal structure (computed, machine-learned potential, ±0.05 eV/atom)

Co3Ni
Space group P6_3/mmc (No. 194), 8 atoms in the conventional cell
Cell: a = 4.966 Å, c = 4.016 Å
Co ×6; neighbours 8 Co at 2.46–2.50 Å, 4 Ni at 2.47 Å
Ni ×2; neighbours 12 Co at 2.47 Å
Volume 42.9 Å³ per formula unit, formation energy -0.020 eV/atom
Same arrangement of atoms: RhAg3, Au3Cd, Ho3Lu, DyY3

* * *

## Crystal structures (±1.2 kcal/mol per atom)

### Co3Ni
Space group Pm-3m (No. 221), 4 atoms in the conventional cell
Cell: a = 3.505 Å
Co ×3 at 0.5000 0.5000 0.0000; neighbours 8 Co at 2.48 Å, 4 Ni at 2.48 Å
Ni ×1 at 0.0000 0.0000 0.0000; neighbours 12 Co at 2.48 Å
Volume 43.0 Å³ per formula unit, formation energy -1 kcal/mol
Same arrangement of atoms: BaYb3, SrPr3, NaBa3, CuIn3

---

### CoNi3
Space group Pm-3m (No. 221), 4 atoms in the conventional cell
Cell: a = 3.499 Å
Co ×1 at 0.5000 0.5000 0.5000; neighbours 12 Ni at 2.47 Å
Ni ×3 at 0.5000 0.0000 0.0000; neighbours 4 Co at 2.47 Å, 8 Ni at 2.47 Å
Volume 42.8 Å³ per formula unit, formation energy 1 kcal/mol
Same arrangement of atoms: NbCd3, K3Th, SmY3, OsAu3